Crystal structures (computed, ±0.05 eV per atom)

### KIn7S8
Space group Pm (No. 6), 48 atoms in the conventional cell
Cell: a = 17.448 Å, b = 3.895 Å, c = 18.816 Å, β = 112.59 °
K ×1 at 0.3021 0.5000 0.2164; neighbours 8 S at 3.10–3.75 Å
K ×1 at 0.1975 0.0000 0.7847; neighbours 8 S at 3.10–3.77 Å
K ×1 at 0.6971 0.0000 0.7840; neighbours 8 S at 3.10–3.74 Å
In ×1 at 0.5005 0.5000 0.8883; neighbours 3 S at 2.47–2.61 Å, 1 In at 2.76 Å
In ×1 at 0.0016 0.5000 0.8889; neighbours 3 S at 2.48–2.61 Å, 1 In at 2.76 Å
In ×1 at 0.5016 0.0000 0.1135; neighbours 3 S at 2.48–2.61 Å, 1 In at 2.77 Å
In ×1 at 0.0015 0.0000 0.1132; neighbours 3 S at 2.47–2.59 Å, 1 In at 2.76 Å
In ×1 at 0.6007 0.5000 0.5445; neighbours 6 S at 2.58–2.64 Å
In ×1 at 0.1005 0.5000 0.5440; neighbours 6 S at 2.58–2.64 Å
In ×1 at 0.3982 0.0000 0.4560; neighbours 6 S at 2.57–2.64 Å
In ×1 at 0.8984 0.0000 0.4536; neighbours 6 S at 2.59–2.64 Å
In ×1 at 0.2090 0.5000 0.3791; neighbours 5 S at 2.51–3.23 Å, 1 In at 2.71 Å
In ×1 at 0.7088 0.5000 0.3788; neighbours 5 S at 2.50–3.23 Å, 1 In at 2.71 Å
In ×1 at 0.7898 0.0000 0.6211; neighbours 5 S at 2.50–3.25 Å, 1 In at 2.71 Å
In ×1 at 0.2895 0.0000 0.6216; neighbours 5 S at 2.51–3.24 Å, 1 In at 2.71 Å
In ×1 at 0.5410 0.5000 0.3145; neighbours 3 S at 2.52–2.55 Å, 1 In at 2.71 Å
In ×1 at 0.0408 0.5000 0.3127; neighbours 3 S at 2.51–2.56 Å, 1 In at 2.71 Å
In ×1 at 0.4576 0.0000 0.6858; neighbours 3 S at 2.53–2.55 Å, 1 In at 2.71 Å
In ×1 at 0.9579 0.0000 0.6850; neighbours 3 S at 2.53–2.54 Å, 1 In at 2.71 Å
In ×1 at 0.1570 0.5000 0.0059; neighbours 4 S at 2.50–2.97 Å, 1 In at 2.76 Å
In ×1 at 0.6570 0.5000 0.0034; neighbours 4 S at 2.51–3.06 Å, 1 In at 2.76 Å
In ×1 at 0.8479 0.0000 0.9939; neighbours 4 S at 2.51–2.93 Å, 1 In at 2.76 Å
In ×1 at 0.3464 0.0000 0.9952; neighbours 4 S at 2.50–2.98 Å, 1 In at 2.77 Å
In ×1 at 0.7948 0.5000 0.2126; neighbours 7 S at 3.07–3.42 Å
S ×1 at 0.5367 0.5000 0.7662; neighbours 3 In at 2.53–2.61 Å, 2 K at 3.32 Å
S ×1 at 0.0364 0.5000 0.7660; neighbours 3 In at 2.53–2.61 Å, 2 K at 3.32 Å
S ×1 at 0.4624 0.0000 0.2340; neighbours 3 In at 2.52–2.61 Å, 2 K at 3.32 Å
S ×1 at 0.9633 0.0000 0.2331; neighbours 5 In at 2.51–3.42 Å
S ×1 at 0.3327 0.5000 0.5046; neighbours 5 In at 2.51–3.24 Å
S ×1 at 0.8331 0.5000 0.5031; neighbours 5 In at 2.50–3.25 Å
S ×1 at 0.6667 0.0000 0.4960; neighbours 5 In at 2.50–3.23 Å
S ×1 at 0.1668 0.0000 0.4960; neighbours 5 In at 2.51–3.23 Å
S ×1 at 0.7305 0.5000 0.6709; neighbours 3 In at 2.55–2.58 Å, 2 K at 3.10 Å
S ×1 at 0.2298 0.5000 0.6709; neighbours 3 In at 2.55–2.58 Å, 2 K at 3.10 Å
S ×1 at 0.2692 0.0000 0.3297; neighbours 3 In at 2.55–2.57 Å, 2 K at 3.10 Å
S ×1 at 0.7671 0.0000 0.3273; neighbours 5 In at 2.55–3.08 Å
S ×1 at 0.4731 0.5000 0.4127; neighbours 4 In at 2.55–2.64 Å, 1 K at 3.75 Å
S ×1 at 0.9736 0.5000 0.4118; neighbours 4 In at 2.56–2.63 Å
S ×1 at 0.5264 0.0000 0.5882; neighbours 4 In at 2.55–2.64 Å, 1 K at 3.74 Å
S ×1 at 0.0257 0.0000 0.5871; neighbours 4 In at 2.54–2.64 Å, 1 K at 3.77 Å
S ×1 at 0.0946 0.5000 0.1323; neighbours 3 In at 2.47–2.97 Å, 1 K at 3.35 Å
S ×1 at 0.5956 0.5000 0.1357; neighbours 4 In at 2.48–3.21 Å
S ×1 at 0.9076 0.0000 0.8681; neighbours 3 In at 2.48–2.93 Å, 1 K at 3.40 Å
S ×1 at 0.4071 0.0000 0.8674; neighbours 3 In at 2.47–2.98 Å, 1 K at 3.38 Å
S ×1 at 0.7600 0.5000 0.9250; neighbours 3 In at 2.51–2.73 Å, 2 K at 3.13 Å
S ×1 at 0.2603 0.5000 0.9251; neighbours 3 In at 2.50–2.77 Å, 2 K at 3.12 Å
S ×1 at 0.2431 0.0000 0.0758; neighbours 3 In at 2.50–2.77 Å, 2 K at 3.12 Å
S ×1 at 0.7414 0.0000 0.0761; neighbours 5 In at 2.51–3.07 Å
Volume 393.6 Å³ per formula unit, formation energy -12.63 eV per formula unit

### KIn5S8
Space group Cm (No. 8), 28 atoms in the conventional cell
Cell: a = 18.917 Å, b = 3.836 Å, c = 9.182 Å, β = 102.81 °
K ×2 at 0.4811 0.0000 0.5136; neighbours 7 S at 3.22–3.85 Å
In ×2 at 0.0003 0.0000 0.0011; neighbours 6 S at 2.60–2.63 Å
In ×2 at 0.2841 0.0000 0.6632; neighbours 6 S at 2.54–2.79 Å
In ×2 at 0.2137 0.5000 0.3377; neighbours 6 S at 2.57–2.76 Å
In ×2 at 0.1419 0.5000 0.8978; neighbours 6 S at 2.41–3.27 Å
In ×2 at 0.3578 0.0000 0.1013; neighbours 6 S at 2.41–3.26 Å
S ×2 at 0.0656 0.0000 0.7763; neighbours 3 In at 2.51–2.63 Å, 2 K at 3.22 Å
S ×2 at 0.4342 0.5000 0.2237; neighbours 3 In at 2.51–2.62 Å, 2 K at 3.24 Å
S ×2 at 0.4137 0.0000 0.8792; neighbours 4 In at 2.50–2.79 Å, 1 K at 3.85 Å
S ×2 at 0.0867 0.5000 0.1204; neighbours 4 In at 2.49–2.76 Å
S ×2 at 0.2613 0.5000 0.8460; neighbours 5 In at 2.41–3.26 Å
S ×2 at 0.2388 0.0000 0.1550; neighbours 5 In at 2.41–3.27 Å
S ×2 at 0.3360 0.5000 0.5271; neighbours 3 In at 2.57–2.60 Å, 2 K at 3.37 Å
S ×2 at 0.1639 0.0000 0.4740; neighbours 3 In at 2.54–2.58 Å
Volume 324.9 Å³ per formula unit, formation energy -12.10 eV per formula unit

### K10In5Sb9
Space group P2_1/c (No. 14), 96 atoms in the conventional cell
Cell: a = 16.657 Å, b = 12.252 Å, c = 18.420 Å, β = 120.39 °
K ×4 at 0.7594 0.1479 0.3282; neighbours 6 Sb at 3.50–3.87 Å, 2 In at 3.78–4.17 Å, 7 K at 3.85–4.97 Å
K ×4 at 0.7524 0.5958 0.3252; neighbours 2 In at 3.53–4.23 Å, 6 Sb at 3.53–3.96 Å, 7 K at 3.77–4.84 Å
K ×4 at 0.0980 0.3683 0.0367; neighbours 7 Sb at 3.48–3.68 Å, 1 In at 3.87 Å, 7 K at 3.88–4.97 Å
K ×4 at 0.8002 0.8929 0.6110; neighbours 2 In at 3.51–3.65 Å, 7 Sb at 3.52–4.10 Å, 5 K at 3.55–4.40 Å
K ×4 at 0.6350 0.8553 0.9656; neighbours 6 Sb at 3.43–4.10 Å, 4 In at 3.48–3.97 Å, 5 K at 3.94–4.42 Å
K ×4 at 0.3557 0.9022 0.5222; neighbours 4 Sb at 3.48–3.76 Å, 5 K at 3.55–4.15 Å, 3 In at 3.72–4.08 Å
K ×4 at 0.9196 0.3799 0.4673; neighbours 6 Sb at 3.55–4.22 Å, 6 K at 3.74–4.84 Å, 3 In at 3.92–3.99 Å
K ×4 at 0.2442 0.1345 0.7872; neighbours 6 Sb at 3.34–4.25 Å, 2 In at 3.86–4.23 Å, 6 K at 3.91–4.17 Å
K ×4 at 0.4354 0.6321 0.8554; neighbours 6 Sb at 3.68–3.94 Å, 2 In at 3.79–3.93 Å, 6 K at 3.94–5.01 Å
K ×4 at 0.2070 0.6469 0.3941; neighbours 7 Sb at 3.45–3.89 Å, 3 In at 3.57–4.13 Å, 6 K at 3.95–5.01 Å
In ×4 at 0.5198 0.0217 0.2281; neighbours 3 Sb at 2.87–2.99 Å, 1 In at 2.88 Å, 5 K at 3.51–4.23 Å
In ×4 at 0.9926 0.5001 0.3075; neighbours 4 Sb at 2.85–2.92 Å, 1 In at 3.09 Å, 4 K at 3.57–3.99 Å
In ×4 at 0.4682 0.2775 0.7750; neighbours 2 In at 2.88–3.41 Å, 3 Sb at 2.92–2.95 Å, 5 K at 3.53–4.23 Å
In ×4 at 0.9885 0.2519 0.8109; neighbours 4 Sb at 2.86–2.94 Å, 1 In at 3.09 Å, 5 K at 3.51–4.17 Å
In ×4 at 0.5079 0.3690 0.4475; neighbours 4 Sb at 2.85–2.93 Å, 1 In at 3.41 Å, 5 K at 3.48–4.13 Å
Sb ×4 at 0.3448 0.1218 0.6469; neighbours 2 In at 2.87–2.92 Å, 8 K at 3.55–4.10 Å
Sb ×4 at 0.0389 0.5190 0.1748; neighbours 1 Sb at 2.86 Å, 2 In at 2.88–2.92 Å, 6 K at 3.51–3.89 Å
Sb ×4 at 0.8228 0.1232 0.7455; neighbours 2 In at 2.86–2.88 Å, 6 K at 3.53–3.73 Å
Sb ×4 at 0.0997 0.8739 0.4446; neighbours 2 Sb at 2.86 Å, 7 K at 3.48–3.76 Å
Sb ×4 at 0.4119 0.1655 0.3982; neighbours 2 In at 2.85–2.95 Å, 7 K at 3.48–3.94 Å
Sb ×4 at 0.0351 0.2281 0.1774; neighbours 1 Sb at 2.86 Å, 2 In at 2.87–2.94 Å, 6 K at 3.45–3.91 Å
Sb ×4 at 0.6028 0.4320 0.6209; neighbours 3 In at 2.86–2.98 Å, 6 K at 3.34–4.10 Å
Sb ×4 at 0.3686 0.8630 0.1223; neighbours 3 In at 2.93–2.99 Å, 7 K at 3.67–4.22 Å
Sb ×4 at 0.8715 0.6239 0.5537; neighbours 2 In at 2.85–2.87 Å, 8 K at 3.43–4.25 Å
Volume 810.7 Å³ per formula unit, formation energy -11.42 eV per formula unit

### K9InSe7
Space group P2_1/c (No. 14), 68 atoms in the conventional cell
Cell: a = 11.138 Å, b = 8.129 Å, c = 24.763 Å, β = 102.47 °
K ×4 at 0.7099 0.5758 0.7011; neighbours 6 Se at 3.18–4.04 Å
K ×4 at 0.8350 0.9584 0.9348; neighbours 6 Se at 3.23–3.57 Å
K ×4 at 0.1168 0.3614 0.9519; neighbours 4 Se at 3.16–3.32 Å
K ×4 at 0.3566 0.9154 0.9574; neighbours 6 Se at 3.28–4.10 Å
K ×4 at 0.2652 0.9304 0.2160; neighbours 6 Se at 3.18–3.70 Å
K ×4 at 0.2357 0.5579 0.0905; neighbours 5 Se at 3.25–3.43 Å
K ×4 at 0.5748 0.5581 0.0785; neighbours 5 Se at 3.22–3.47 Å
K ×4 at 0.0146 0.4252 0.7721; neighbours 6 Se at 3.17–3.91 Å
K ×4 at 0.5431 0.7412 0.8342; neighbours 6 Se at 3.26–3.45 Å
In ×4 at 0.9444 0.1959 0.1275; neighbours 4 Se at 2.57–2.60 Å
Se ×4 at 0.5631 0.1316 0.8736; neighbours 1 Se at 2.43 Å, 8 K at 3.23–4.10 Å
Se ×4 at 0.3765 0.2665 0.0312; neighbours 8 K at 3.22–3.37 Å
Se ×4 at 0.0337 0.1169 0.8516; neighbours 1 In at 2.60 Å, 6 K at 3.16–3.57 Å
Se ×4 at 0.2362 0.6900 0.8348; neighbours 1 In at 2.57 Å, 7 K at 3.18–3.91 Å
Se ×4 at 0.8439 0.6942 0.8213; neighbours 1 In at 2.58 Å, 7 K at 3.18–3.60 Å
Se ×4 at 0.9088 0.2458 0.5230; neighbours 1 In at 2.58 Å, 6 K at 3.21–3.39 Å
Se ×4 at 0.4747 0.8422 0.6976; neighbours 1 Se at 2.43 Å, 8 K at 3.32–4.04 Å
Volume 547.2 Å³ per formula unit, formation energy -21.05 eV per formula unit

* * *

### K12In2Se9
Space group P2_1/c (No. 14), 92 atoms in the conventional cell
Cell: a = 12.634 Å, b = 16.820 Å, c = 14.313 Å, β = 103.37 °
K ×4 at 0.0866 0.0501 0.4459; neighbours 6 Se at 3.18–3.85 Å
K ×4 at 0.5903 0.0725 0.4597; neighbours 6 Se at 3.32–3.88 Å
K ×4 at 0.8121 0.1040 0.6798; neighbours 5 Se at 3.23–3.34 Å
K ×4 at 0.9135 0.9611 0.2062; neighbours 5 Se at 3.09–3.49 Å
K ×4 at 0.5425 0.7293 0.5348; neighbours 5 Se at 3.13–3.95 Å
K ×4 at 0.8241 0.8132 0.9470; neighbours 5 Se at 3.23–3.39 Å
K ×4 at 0.1806 0.2525 0.3156; neighbours 6 Se at 3.39–3.49 Å
K ×4 at 0.6704 0.6032 0.8081; neighbours 6 Se at 3.21–3.75 Å
K ×4 at 0.6559 0.2552 0.2797; neighbours 6 Se at 3.19–3.74 Å
K ×4 at 0.2231 0.9444 0.0611; neighbours 5 Se at 3.32–3.62 Å
K ×4 at 0.4786 0.9454 0.8757; neighbours 4 Se at 3.26–3.43 Å
K ×4 at 0.0878 0.8161 0.7978; neighbours 5 Se at 3.20–3.44 Å
In ×4 at 0.6762 0.5811 0.2099; neighbours 4 Se at 2.57–2.59 Å
In ×4 at 0.1215 0.7979 0.5282; neighbours 4 Se at 2.56–2.62 Å
Se ×4 at 0.4061 0.2043 0.2257; neighbours 1 In at 2.58 Å, 7 K at 3.19–3.95 Å
Se ×4 at 0.6701 0.6097 0.0321; neighbours 1 In at 2.57 Å, 6 K at 3.16–3.49 Å
Se ×4 at 0.7136 0.2556 0.5353; neighbours 1 In at 2.62 Å, 7 K at 3.17–3.74 Å
Se ×4 at 0.1175 0.4306 0.7123; neighbours 1 In at 2.59 Å, 7 K at 3.14–3.50 Å
Se ×4 at 0.5842 0.0521 0.7284; neighbours 1 In at 2.57 Å, 7 K at 3.23–3.88 Å
Se ×4 at 0.1918 0.9175 0.6397; neighbours 1 In at 2.59 Å, 7 K at 3.34–3.57 Å
Se ×4 at 0.3112 0.4227 0.4256; neighbours 8 K at 3.09–3.49 Å
Se ×4 at 0.9455 0.3124 0.3763; neighbours 1 In at 2.56 Å, 7 K at 3.25–3.73 Å
Se ×4 at 0.9656 0.6587 0.8856; neighbours 1 In at 2.59 Å, 8 K at 3.21–3.85 Å
Volume 739.8 Å³ per formula unit, formation energy -29.15 eV per formula unit

### KInSe2
Space group I-42d (No. 122), 16 atoms in the conventional cell
Cell: a = 7.485 Å, c = 8.916 Å
K ×4 at 0.5000 0.5000 0.0000; neighbours 8 Se at 3.23–4.07 Å
In ×4 at 0.0000 0.0000 0.0000; neighbours 4 Se at 2.57 Å
Se ×8 at 0.3179 0.2500 0.6250; neighbours 2 In at 2.57 Å, 4 K at 3.23–4.07 Å
Volume 124.9 Å³ per formula unit, formation energy -4.15 eV per formula unit

### KInSe2
Space group C2/c (No. 15), 64 atoms in the conventional cell
Cell: a = 11.375 Å, b = 11.376 Å, c = 15.547 Å, β = 100.54 °
K ×8 at 0.4670 0.6865 0.1149; neighbours 8 Se at 3.24–4.17 Å
K ×8 at 0.2826 0.9379 0.3794; neighbours 8 Se at 3.31–4.17 Å
In ×8 at 0.6005 0.3120 0.1551; neighbours 4 Se at 2.56 Å
In ×8 at 0.6480 0.0633 0.3443; neighbours 4 Se at 2.56–2.57 Å
Se ×8 at 0.7639 0.1878 0.2497; neighbours 2 In at 2.57 Å, 4 K at 3.38–3.47 Å
Se ×8 at 0.1996 0.9390 0.0519; neighbours 2 In at 2.57 Å, 4 K at 3.25–4.17 Å
Se ×4 at 0.5000 0.4513 0.2500; neighbours 2 In at 2.57 Å, 4 K at 3.38–3.47 Å
Se ×8 at 0.4502 0.1869 0.0512; neighbours 2 In at 2.56 Å, 4 K at 3.24–4.17 Å
Se ×4 at 0.5000 0.9233 0.2500; neighbours 2 In at 2.57 Å, 4 K at 3.39–3.47 Å
Volume 123.6 Å³ per formula unit, formation energy -4.31 eV per formula unit

### K2SrIn7
Space group Cmcm (No. 63), 40 atoms in the conventional cell
Cell: a = 5.005 Å, b = 11.855 Å, c = 19.508 Å
K ×8 at 0.5000 0.1604 0.4479; neighbours 12 In at 3.47–4.10 Å, 5 K at 3.86–5.01 Å, 1 Sr at 4.41 Å
Sr ×4 at 0.0000 0.1589 0.7500; neighbours 15 In at 3.45–3.83 Å, 2 K at 4.41 Å
In ×8 at 0.0000 0.3768 0.3701; neighbours 4 In at 2.91–3.07 Å, 2 Sr at 3.45 Å, 4 K at 3.58–3.89 Å
In ×8 at 0.5000 0.4576 0.4281; neighbours 4 In at 2.91–2.98 Å, 5 K at 3.49–3.75 Å, 1 Sr at 3.74 Å
In ×4 at 0.0000 0.4564 0.7500; neighbours 6 In at 3.07–3.12 Å, 3 Sr at 3.47–3.53 Å, 2 K at 4.10 Å
In ×8 at 0.0000 0.1399 0.3252; neighbours 5 In at 2.93–3.12 Å, 2 K at 3.47 Å, 3 Sr at 3.76–3.83 Å
Volume 289.4 Å³ per formula unit, formation energy -3.06 eV per formula unit